Relaxed crystal structures (computed, machine-learned potential, ±0.05 eV per atom)

### Li3YBi2
Space group P-3m1 (No. 164), 6 atoms in the conventional cell
Cell: a = 4.576 Å, c = 7.219 Å
Li ×2 at 0.6667 0.3333 0.3500; neighbours 4 Bi at 2.74–2.91 Å, 3 Li at 2.86 Å, 3 Y at 3.66 Å
Li ×1 at 0.0000 0.0000 0.5000; neighbours 6 Li at 2.86 Å, 6 Bi at 3.21 Å, 2 Y at 3.61 Å
Y ×1 at 0.0000 0.0000 0.0000; neighbours 6 Bi at 3.19 Å, 8 Li at 3.61–3.66 Å, 6 Y at 4.58 Å
Bi ×2 at 0.6667 0.3333 0.7525; neighbours 7 Li at 2.74–3.21 Å, 3 Y at 3.19 Å
Volume 130.9 Å³ per formula unit, formation energy -4.91 eV per formula unit

---

### Ba4Au3Si20
Space group Pm-3n (No. 223), 54 atoms in the conventional cell
Cell: a = 10.375 Å
Ba ×2 at 0.5000 0.5000 0.5000; neighbours 20 Si at 3.30–3.39 Å
Ba ×6 at 0.0000 0.5000 0.7500; neighbours 20 Si at 3.50–4.01 Å, 4 Au at 3.67 Å, 2 Ba at 5.19 Å
Si ×16 at 0.6836 0.3164 0.6836; neighbours 4 Si at 2.39 Å, 4 Ba at 3.30–3.86 Å
Si ×24 at 0.8055 0.3828 0.5000; neighbours 3 Si at 2.39–2.43 Å, 1 Au at 2.44 Å, 4 Ba at 3.39–4.01 Å
Au ×6 at 0.5000 0.0000 0.7500; neighbours 4 Si at 2.44 Å, 4 Ba at 3.67 Å
Volume 558.4 Å³ per formula unit, formation energy -8.12 eV per formula unit

---

SrCaYBiO6 polymorphs (±6 kJ/mol)

A) F-43m, 148.4 Å³ per formula unit, relative energy 158.4 kJ/mol; a = 8.404 Å
   Sr: 12 O at 2.97 Å
   Ca: 12 O at 2.97 Å
   Y: 6 O at 2.16 Å
   Bi: 6 O at 2.04 Å
   O: 1 Bi at 2.04 Å, 1 Y at 2.16 Å, 2 Sr at 2.97 Å, 2 Ca at 2.97 Å
B) P-4n2, 142.8 Å³ per formula unit, relative energy 60.4 kJ/mol; a = 5.807 Å, c = 8.469 Å
   Sr: 12 O at 2.64–3.35 Å
   Ca: 8 O at 2.49–2.90 Å
   Y: 6 O at 2.17–2.22 Å
   Bi: 6 O at 2.06 Å
   O: 1 Bi at 2.06 Å, 1 Y at 2.17–2.22 Å, 2 Sr at 2.64–3.35 Å, 1 to 2 Ca at 2.49–2.90 Å
C) P-1, 140.9 Å³ per formula unit, relative energy 0.0 kJ/mol; a = 5.761 Å, b = 5.930 Å, c = 8.252 Å, α = 90.0 °, β = 89.8 °, γ = 89.9 °
   Sr: 8 O at 2.48–2.91 Å
   Ca: 8 O at 2.35–2.99 Å
   Y: 6 O at 2.21–2.25 Å
   Bi: 6 O at 2.07–2.10 Å
   O: 1 Bi at 2.07–2.10 Å, 1 Y at 2.21–2.25 Å, 1 to 2 Ca at 2.35–2.99 Å, 1 to 2 Sr at 2.48–2.91 Å
D) P1, 141.9 Å³ per formula unit, relative energy 13.0 kJ/mol; a = 8.258 Å, b = 8.264 Å, c = 8.318 Å, α = 90.2 °, β = 90.1 °, γ = 90.1 °
   Sr: 8 to 10 O at 2.43–3.30 Å
   Ca: 6 to 8 O at 2.30–3.12 Å
   Y: 6 O at 2.20–2.27 Å
   Bi: 6 O at 2.06–2.11 Å
   O: 1 Bi at 2.06–2.11 Å, 1 Y at 2.20–2.27 Å, 1 to 3 Sr at 2.43–3.30 Å, 0 to 2 Ca at 2.30–3.12 Å

---

Ca2YBiO6 polymorphs (±1.5 kcal/mol)

1) Pn-3, 139.6 Å³ per formula unit, energy above the lowest 0.0 kcal/mol
   Ca: 12 O at 2.90 Å
   Ca: 8 O at 2.32–3.04 Å
   Y: 6 O at 2.22 Å
   Bi: 6 O at 2.07 Å
   O: 1 Bi at 2.07 Å, 1 Y at 2.22 Å, 3 Ca at 2.32–3.04 Å
2) Fm-3m, 146.7 Å³ per formula unit, energy above the lowest 42.5 kcal/mol
   Ca: 12 O at 2.96 Å
   Y: 6 O at 2.15 Å
   Bi: 6 O at 2.03 Å
   O: 1 Bi at 2.03 Å, 1 Y at 2.15 Å, 4 Ca at 2.96 Å
3) P4/mnc, 139.7 Å³ per formula unit, energy above the lowest 9.5 kcal/mol
   Ca: 8 O at 2.51–2.88 Å
   Y: 6 O at 2.15–2.22 Å
   Bi: 6 O at 2.04–2.07 Å
   O: 1 Bi at 2.04 Å, 1 Y at 2.15 Å, 4 Ca at 2.88 Å
   O: 1 Bi at 2.07 Å, 1 Y at 2.22 Å, 2 Ca at 2.51 Å